# Polymorphs of Ca4IrN4 (calculated, ±7 meV/atom)

a) P-1, 135.8 Å³ per formula unit, energy above the lowest 0 meV/atom; a = 5.960 Å, b = 6.131 Å, c = 8.312 Å, α = 89.1 °, β = 72.6 °, γ = 70.3 °
   Ca: 5 to 6 N at 2.35–3.11 Å
   Ir: 4 N at 1.89–2.09 Å
   N: 1 Ir at 1.89–2.09 Å, 5 to 6 Ca at 2.35–3.11 Å

b) Pnma, 149.6 Å³ per formula unit, energy above the lowest 280 meV/atom; a = 11.203 Å, b = 3.374 Å, c = 15.829 Å
   Ca: 4 to 6 N at 2.22–2.63 Å
   Ir: 2 Ir at 3.37 Å
   N: 1 N at 1.28 Å, 5 Ca at 2.22–2.63 Å